Relaxed crystal structure (computed, machine-learned potential, ±0.03 eV per atom)

Er2Sn2O7
Space group Fd-3m (No. 227), 88 atoms in the conventional cell, origin choice 2
Cell: a = 10.308 Å
Er ×16 at 0.2500 0.7500 0.0000; neighbours 8 O at 2.23–2.47 Å
Sn ×16 at 0.2500 0.7500 0.5000; neighbours 6 O at 2.04 Å
O ×8 at 0.1250 0.6250 0.1250; neighbours 4 Er at 2.23 Å
O ×48 at 0.1250 0.4115 0.6250; neighbours 2 Sn at 2.04 Å, 2 Er at 2.47 Å
Volume 136.9 Å³ per formula unit, formation energy -32.53 eV per formula unit
Same arrangement of atoms: Eu2Mn2O7, Al2Sn2O7, Gd2V2O7, Al2Fe2O7